# Relaxed crystal structures (calculated, from a machine-learned potential, ±5 kJ/mol per atom)

### LiAgF2
Space group Cmcm (No. 63), 16 atoms in the conventional cell
Cell: a = 3.081 Å, b = 11.089 Å, c = 5.551 Å
Li ×4 at 0.5000 0.6076 0.7500; neighbours 4 F at 1.83 Å
Ag ×4 at 0.5000 0.8707 0.7500; neighbours 6 F at 2.45–2.52 Å
F ×4 at 0.5000 0.8016 0.2500; neighbours 2 Li at 1.84 Å, 2 Ag at 2.45 Å
F ×4 at 0.0000 0.0000 0.5000; neighbours 2 Li at 1.83 Å, 4 Ag at 2.52 Å
Volume 47.4 Å³ per formula unit, formation energy -807 kJ/mol

---

### Li2Fe3H4P4O16
Space group P2_1/c (No. 14), 58 atoms in the conventional cell
Cell: a = 8.898 Å, b = 8.051 Å, c = 8.991 Å, β = 96.54 °
Li ×4 at 0.4233 0.3686 0.4266; neighbours 3 O at 1.93–2.03 Å
Fe ×2 at 0.0000 0.5000 0.5000; neighbours 6 O at 2.07–2.16 Å
Fe ×4 at 0.1389 0.1381 0.4883; neighbours 6 O at 2.06–2.18 Å
P ×4 at 0.6861 0.5600 0.2859; neighbours 4 O at 1.50–1.62 Å
P ×4 at 0.1103 0.7974 0.2887; neighbours 4 O at 1.51–1.61 Å
H ×4 at 0.6253 0.0236 0.3397; neighbours 1 O at 0.96 Å
H ×4 at 0.7732 0.0235 0.2615; neighbours 1 O at 0.99 Å
O ×4 at 0.8155 0.6270 0.3953; neighbours 1 P at 1.53 Å, 2 Fe at 2.07–2.18 Å
O ×4 at 0.7189 0.9646 0.3360; neighbours 2 H at 0.96–0.99 Å, 1 Fe at 2.08 Å
O ×4 at 0.0495 0.9208 0.3935; neighbours 1 P at 1.51 Å, 2 Fe at 2.07–2.14 Å
O ×4 at 0.5432 0.5471 0.3597; neighbours 1 P at 1.50 Å, 2 Li at 1.93–2.03 Å
O ×4 at 0.9915 0.2908 0.3592; neighbours 1 P at 1.52 Å, 2 Fe at 2.06–2.10 Å
O ×4 at 0.1429 0.6288 0.3583; neighbours 1 P at 1.51 Å, 1 Fe at 2.16 Å
O ×4 at 0.3316 0.1529 0.3626; neighbours 1 P at 1.52 Å, 1 Li at 1.98 Å, 1 Fe at 2.16 Å
O ×4 at 0.7301 0.3702 0.2491; neighbours 2 P at 1.61 Å
Volume 319.9 Å³ per formula unit, formation energy -5858 kJ/mol